## BaSm2J4, J = O, S and Se, space group Pnma (No. 62) (computed, machine-learned potential, ±0.03 eV per atom)

| compound | a (Å) | b (Å) | c (Å) | volume per formula unit (Å³) | J–Sm distance (Å) | energy of formation (eV per formula unit) |
| --- | --- | --- | --- | --- | --- | --- |
| BaSm2O4 | 10.465 | 3.537 | 12.289 | 113.7 | 2.29 | -24.80 |
| BaSm2S4 | 12.185 | 4.110 | 14.648 | 183.4 | 2.74 | -17.10 |
| BaSm2Se4 | 12.687 | 4.254 | 15.256 | 205.9 | 2.86 | -15.88 |

---

## XSm3, X = Nd, Pm, Dy, Ho and Tm, space group Pm-3m (No. 221) (±1.2 kcal/mol per atom)

| compound | a (Å) | volume per formula unit (Å³) | X–Sm distance (Å) | formation energy from the elements (kcal/mol) |
| --- | --- | --- | --- | --- |
| NdSm3 | 5.055 | 129.2 | 3.57 | 1 |
| PmSm3 | 5.044 | 128.3 | 3.57 | 1 |
| DySm3 | 5.018 | 126.4 | 3.55 | 1 |
| HoSm3 | 5.016 | 126.2 | 3.55 | 2 |
| TmSm3 | 5.008 | 125.6 | 3.54 | 2 |

---

## RSr3, R = K, Rb and Cs, space group I4/mmm (No. 139) (±5 kJ/mol per atom)

| compound | a (Å) | c (Å) | volume per formula unit (Å³) | R–Sr distance (Å) | formation energy (kJ/mol) |
| --- | --- | --- | --- | --- | --- |
| KSr3 | 6.095 | 12.413 | 230.6 | 4.31 | 37 |
| RbSr3 | 6.193 | 12.473 | 239.2 | 4.38 | 47 |
| CsSr3 | 6.333 | 12.354 | 247.7 | 4.42 | 57 |

---

## Sr3M, M = Mg, Ca and Ba, space group I4/mmm (No. 139) (±0.05 eV per atom)

compound,a (Å),c (Å),volume per formula unit (Å³),M–Sr distance (Å),formation energy from the elements (eV per formula unit)
Sr3Mg,5.630,11.401,180.7,3.98,0.23
Sr3Ca,5.906,11.777,205.4,4.17,0.04
Sr3Ba,6.121,12.140,227.4,4.31,0.01

---

## Sr3Z, Z = Ce, Nd, Pm, Sm, Eu, Tb, Dy, Ho, Er, Tm and Yb, space group P6_3/mmc (No. 194)

{"compound": "Sr3Ce", "a (Å)": "8.213", "c (Å)": "6.665", "Z–Sr distance (Å)": "4.05", "formation energy (eV per formula unit)": "0.76"}
{"compound": "Sr3Nd", "a (Å)": "8.194", "c (Å)": "6.640", "Z–Sr distance (Å)": "4.04", "formation energy (eV per formula unit)": "0.78"}
{"compound": "Sr3Pm", "a (Å)": "8.185", "c (Å)": "6.626", "Z–Sr distance (Å)": "4.03", "formation energy (eV per formula unit)": "0.80"}
{"compound": "Sr3Sm", "a (Å)": "8.446", "c (Å)": "6.916", "Z–Sr distance (Å)": "4.22", "formation energy (eV per formula unit)": "0.31"}
{"compound": "Sr3Eu", "a (Å)": "8.457", "c (Å)": "6.935", "Z–Sr distance (Å)": "4.23", "formation energy (eV per formula unit)": "0.07"}
{"compound": "Sr3Tb", "a (Å)": "8.138", "c (Å)": "6.581", "Z–Sr distance (Å)": "4.00", "formation energy (eV per formula unit)": "0.87"}
{"compound": "Sr3Dy", "a (Å)": "8.126", "c (Å)": "6.587", "Z–Sr distance (Å)": "4.01", "formation energy (eV per formula unit)": "0.90"}
{"compound": "Sr3Ho", "a (Å)": "8.115", "c (Å)": "6.583", "Z–Sr distance (Å)": "4.00", "formation energy (eV per formula unit)": "0.94"}
{"compound": "Sr3Er", "a (Å)": "8.107", "c (Å)": "6.580", "Z–Sr distance (Å)": "4.00", "formation energy (eV per formula unit)": "0.95"}
{"compound": "Sr3Tm", "a (Å)": "8.391", "c (Å)": "6.867", "Z–Sr distance (Å)": "4.19", "formation energy (eV per formula unit)": "0.79"}
{"compound": "Sr3Yb", "a (Å)": "8.358", "c (Å)": "6.828", "Z–Sr distance (Å)": "4.17", "formation energy (eV per formula unit)": "0.09"}

---

## BaSrG4O8, G = Sm, Eu, Gd, Dy, Ho, Er and Tm, space group Pmc2_1 (No. 26) (±0.7 kcal/mol per atom)

compound: BaSrSm4O8, BaSrEu4O8, BaSrGd4O8, BaSrDy4O8, BaSrHo4O8, BaSrEr4O8, BaSrTm4O8
a (Å): 3.514, 3.495, 3.479, 3.431, 3.412, 3.396, 3.379
b (Å): 12.202, 12.161, 12.122, 12.013, 11.974, 11.939, 11.897
c (Å): 10.287, 10.278, 10.244, 10.202, 10.187, 10.173, 10.145
volume per formula unit (Å³): 220.5, 218.4, 216.0, 210.2, 208.1, 206.2, 203.9
formation energy from the elements (kcal/mol): -1146, -1072, -1157, -1177, -1186, -1192, -1194